# Crystal structures (calculated, ±0.03 eV per atom)

### Sr3RhF12
Space group P1 (No. 1), 16 atoms in the conventional cell
Cell: a = 4.488 Å, b = 7.311 Å, c = 7.678 Å, α = 114.85 °, β = 103.34 °, γ = 92.13 °
Sr ×1 at 0.8691 0.4605 0.9812; neighbours 9 F at 2.40–2.91 Å
Sr ×1 at 0.5500 0.4359 0.4242; neighbours 11 F at 2.49–3.13 Å
Sr ×1 at 0.1042 0.0493 0.5239; neighbours 10 F at 2.38–3.17 Å
Rh ×1 at 0.9139 0.9464 0.9958; neighbours 7 F at 1.85–1.94 Å
F ×1 at 0.7941 0.8508 0.1714; neighbours 1 Rh at 1.92 Å, 2 Sr at 2.49–2.68 Å
F ×1 at 0.0207 0.0484 0.8205; neighbours 1 Rh at 1.93 Å, 2 Sr at 2.39–2.91 Å
F ×1 at 0.0988 0.3836 0.5452; neighbours 3 Sr at 2.38–2.53 Å
F ×1 at 0.4105 0.4371 0.0865; neighbours 3 Sr at 2.40–2.53 Å
F ×1 at 0.0628 0.6522 0.3739; neighbours 4 Sr at 2.62–2.93 Å
F ×1 at 0.6907 0.6843 0.7876; neighbours 1 Rh at 1.94 Å, 2 Sr at 2.52–2.67 Å
F ×1 at 0.2864 0.0691 0.2138; neighbours 1 Rh at 1.93 Å, 2 Sr at 2.54–2.75 Å
F ×1 at 0.6348 0.2249 0.6260; neighbours 4 Sr at 2.45–2.61 Å
F ×1 at 0.5300 0.9899 0.8824; neighbours 1 Rh at 1.85 Å, 1 Sr at 3.17 Å
F ×1 at 0.4704 0.7903 0.4535; neighbours 3 Sr at 2.52–3.16 Å
F ×1 at 0.8789 0.2269 0.1558; neighbours 1 Rh at 1.93 Å, 3 Sr at 2.57–3.13 Å
F ×1 at 0.1847 0.7504 0.9581; neighbours 1 Rh at 1.89 Å, 1 Sr at 2.60 Å
Volume 219.9 Å³ per formula unit, formation energy -43.66 eV per formula unit

### Zn3RhF6
Space group P1 (No. 1), 10 atoms in the conventional cell
Cell: a = 5.145 Å, b = 5.277 Å, c = 5.410 Å, α = 68.20 °, β = 66.86 °, γ = 84.11 °
Zn ×1 at 0.5179 0.4818 0.0165; neighbours 6 F at 1.98–2.10 Å
Zn ×1 at 0.5057 0.7977 0.4170; neighbours 5 F at 2.00–2.10 Å
Zn ×1 at 0.8945 0.1781 0.4260; neighbours 4 F at 1.97–2.05 Å
Rh ×1 at 0.0191 0.0080 0.0203; neighbours 2 F at 2.08 Å
F ×1 at 0.2539 0.7289 0.2311; neighbours 2 Zn at 2.05–2.10 Å, 1 Rh at 2.10 Å
F ×1 at 0.8030 0.2763 0.7828; neighbours 2 Zn at 2.04 Å, 1 Rh at 2.08 Å
F ×1 at 0.2933 0.4984 0.7873; neighbours 2 Zn at 1.98–2.00 Å
F ×1 at 0.7447 0.5283 0.2350; neighbours 3 Zn at 2.00–2.06 Å
F ×1 at 0.6600 0.8434 0.7053; neighbours 3 Zn at 1.97–2.10 Å
F ×1 at 0.3079 0.1591 0.3788; neighbours 3 Zn at 2.04 Å
Volume 125.2 Å³ per formula unit, formation energy -19.21 eV per formula unit

### ZnRhF6
Space group P-1 (No. 2), 8 atoms in the conventional cell
Cell: a = 4.915 Å, b = 4.957 Å, c = 5.350 Å, α = 90.24 °, β = 117.17 °, γ = 119.62 °
Zn ×1 at 0.0000 0.5000 0.5000; neighbours 6 F at 1.99–2.03 Å
Rh ×1 at 0.0000 0.0000 0.0000; neighbours 6 F at 1.89–1.92 Å
F ×2 at 0.8602 0.7650 0.2440; neighbours 1 Rh at 1.89 Å, 1 Zn at 2.03 Å
F ×2 at 0.1450 0.3867 0.2443; neighbours 1 Rh at 1.92 Å, 1 Zn at 1.99 Å
F ×2 at 0.5188 0.9024 0.7584; neighbours 1 Rh at 1.89 Å, 1 Zn at 2.03 Å
Volume 96.2 Å³ per formula unit, formation energy -15.26 eV per formula unit

### Ru3F
Space group Fm-3m (No. 225), 16 atoms in the conventional cell
Cell: a = 5.898 Å
Ru ×8 at 0.2500 0.2500 0.7500; neighbours 10 Ru at 2.55–2.95 Å
Ru ×4 at 0.0000 0.0000 0.5000; neighbours 8 Ru at 2.55 Å
F ×4 at 0.5000 0.0000 0.5000
Volume 51.3 Å³ per formula unit, formation energy 1.86 eV per formula unit